# Relaxed crystal structures (calculated, from a machine-learned potential, ±0.03 eV/atom)

Na6Mg6Sn2SiS11O48
Space group P1 (No. 1), 222 atoms in the conventional cell
Cell: a = 8.576 Å, b = 14.876 Å, c = 21.931 Å, α = 89.77 °, β = 89.87 °, γ = 89.84 °
Na: neighbours 6 to 9 O at 2.20–3.02 Å
Mg: neighbours 6 O at 1.89–2.22 Å
Si: neighbours 4 O at 1.57–1.68 Å
Sn: neighbours 6 O at 1.90–2.09 Å
S: neighbours 4 O at 1.43–1.52 Å
O: neighbours 0 to 1 S at 1.43–1.52 Å, 0 to 1 Mg at 1.89–2.22 Å, 0 to 3 Na at 2.20–3.02 Å, 0 to 1 Si at 1.57–1.68 Å, 0 to 1 Sn at 1.90–2.09 Å
Volume 932.6 Å³ per formula unit, formation energy -2.108 eV/atom

Na6Mg2Sn2Si3S3O24
Space group P1 (No. 1), 120 atoms in the conventional cell
Cell: a = 8.842 Å, b = 8.843 Å, c = 22.000 Å, α = 89.79 °, β = 89.31 °, γ = 60.23 °
Na: neighbours 5 to 9 O at 2.23–3.03 Å
Mg: neighbours 6 O at 1.89–2.56 Å
Si: neighbours 4 O at 1.56–1.68 Å
Sn: neighbours 6 O at 1.91–2.37 Å
S: neighbours 4 O at 1.43–1.52 Å
O: neighbours 0 to 1 Si at 1.56–1.68 Å, 0 to 1 Mg at 1.89–2.56 Å, 0 to 3 Na at 2.23–3.03 Å, 0 to 1 S at 1.43–1.52 Å, 0 to 1 Sn at 1.91–2.37 Å
Volume 497.7 Å³ per formula unit, formation energy -2.291 eV/atom